# Relaxed crystal structures (calculated, ±5 kJ/mol per atom)

LiVOF2
Space group P-1 (No. 2), 20 atoms in the conventional cell
Cell: a = 5.194 Å, b = 6.445 Å, c = 6.471 Å, α = 84.87 °, β = 83.19 °, γ = 83.69 °
Li ×2 at 0.6779 0.6031 0.7785; neighbours 3 F at 1.85–1.87 Å, 1 O at 1.93 Å
Li ×2 at 0.1809 0.7785 0.6054; neighbours 3 F at 1.85 Å, 1 O at 1.92 Å
V ×2 at 0.7525 0.7439 0.2588; neighbours 2 O at 1.94–1.97 Å, 4 F at 1.95–2.03 Å
V ×2 at 0.7489 0.0729 0.9192; neighbours 4 O at 1.94–2.01 Å, 2 F at 2.03 Å
O ×2 at 0.6132 0.8037 0.9877; neighbours 1 Li at 1.93 Å, 3 V at 1.94–2.01 Å
O ×2 at 0.1099 0.9876 0.8036; neighbours 1 Li at 1.92 Å, 3 V at 1.94–2.01 Å
F ×2 at 0.8647 0.7088 0.5376; neighbours 2 Li at 1.85 Å, 1 V at 1.95 Å
F ×2 at 0.3625 0.5362 0.7106; neighbours 2 Li at 1.85 Å, 1 V at 1.95 Å
F ×2 at 0.8825 0.3598 0.8608; neighbours 1 Li at 1.87 Å, 2 V at 2.03 Å
F ×2 at 0.3902 0.8625 0.3643; neighbours 1 Li at 1.87 Å, 2 V at 2.02–2.04 Å
Volume 53.3 Å³ per formula unit, formation energy −1426 kJ/mol

---

ScIrGe
Space group Pnma (No. 62), 12 atoms in the conventional cell
Cell: a = 6.439 Å, b = 4.102 Å, c = 7.449 Å
Sc ×4 at 0.0166 0.7500 0.3114; neighbours 6 Ge at 2.81–3.57 Å, 6 Ir at 2.90–3.07 Å, 6 Sc at 3.35–4.10 Å
Ge ×4 at 0.2818 0.7500 0.6223; neighbours 4 Ir at 2.48–2.51 Å, 6 Sc at 2.81–3.57 Å
Ir ×4 at 0.1625 0.7500 0.9425; neighbours 4 Ge at 2.48–2.51 Å, 6 Sc at 2.90–3.07 Å, 2 Ir at 3.05 Å
Volume 49.2 Å³ per formula unit, formation energy −290 kJ/mol

---

PbAuO3
Space group Pm (No. 6), 5 atoms in the conventional cell
Cell: a = 4.077 Å, b = 4.058 Å, c = 4.118 Å, β = 91.01 °
Pb ×1 at 0.9497 0.5000 0.9313; neighbours 6 O at 2.37–2.82 Å
Au ×1 at 0.4886 0.0000 0.4825; neighbours 6 O at 2.04–2.10 Å
O ×1 at 0.9938 0.0000 0.5533; neighbours 2 Au at 2.04–2.07 Å, 2 Pb at 2.57 Å
O ×1 at 0.5549 0.0000 0.9899; neighbours 2 Au at 2.05–2.10 Å, 2 Pb at 2.60 Å
O ×1 at 0.5130 0.5000 0.5430; neighbours 2 Au at 2.05 Å, 2 Pb at 2.37–2.82 Å
Volume 68.1 Å³ per formula unit, formation energy −106 kJ/mol